## Crystal structures (computed, machine-learned potential, ±0.03 eV/atom)

Li2Fe2Si8O19
Space group P1 (No. 1), 31 atoms in the conventional cell
Cell: a = 4.815 Å, b = 7.036 Å, c = 12.100 Å, α = 73.22 °, β = 78.71 °, γ = 71.81 °
Li ×1 at 0.6387 0.0204 0.6126
Li ×1 at 0.2631 0.0170 0.3980
Fe ×1 at 0.6106 0.2454 0.4089
Fe ×1 at 0.1975 0.7285 0.5875
Si ×1 at 0.8096 0.6738 0.0804
Si ×1 at 0.1321 0.1346 0.8265
Si ×1 at 0.0357 0.2994 0.5686
Si ×1 at 0.2877 0.2634 0.1689
Si ×1 at 0.6640 0.7230 0.8284
Si ×1 at 0.8468 0.7440 0.4282
Si ×1 at 0.1532 0.8431 0.1779
Si ×1 at 0.5293 0.3008 0.9177
O ×1 at 0.9634 0.8494 0.0800
O ×1 at 0.4848 0.7080 0.1507
O ×1 at 0.0915 0.2825 0.6992
O ×1 at 0.7272 0.2858 0.5465
O ×1 at 0.9973 0.4557 0.1504
O ×1 at 0.2997 0.1229 0.5245
O ×1 at 0.4268 0.2302 0.2842
O ×1 at 0.3670 0.9176 0.8190
O ×1 at 0.5177 0.2939 0.0525
O ×1 at 0.8015 0.6803 0.9473
O ×1 at 0.1668 0.0637 0.1848
O ×1 at 0.8795 0.7757 0.7121
O ×1 at 0.9050 0.9367 0.4592
O ×1 at 0.5519 0.5231 0.8360
O ×1 at 0.5103 0.7450 0.4580
O ×1 at 0.9880 0.7351 0.2969
O ×1 at 0.0598 0.5378 0.5081
O ×1 at 0.2379 0.2514 0.9004
O ×1 at 0.8044 0.1202 0.8813
Volume 370.4 Å³ per formula unit, formation energy -2.817 eV/atom

Li2FeSiO4
Space group Pnma (No. 62), 32 atoms in the conventional cell
Cell: a = 10.571 Å, b = 6.252 Å, c = 4.946 Å
Li ×8 at 0.5863 0.5010 0.6847
Fe ×4 at 0.6608 0.2500 0.1883
Si ×4 at 0.8339 0.2500 0.6763
O ×8 at 0.9054 0.4645 0.7870
O ×4 at 0.8383 0.2500 0.3467
O ×4 at 0.1860 0.2500 0.7240
Volume 81.7 Å³ per formula unit, formation energy -2.521 eV/atom